# Crystal structures (calculated, from a machine-learned potential, ±0.05 eV/atom)

### YbBi12O20
Space group P1 (No. 1), 33 atoms in the conventional cell
Cell: a = 8.756 Å, b = 8.778 Å, c = 8.820 Å, α = 108.57 °, β = 109.53 °, γ = 109.58 °
Yb ×1; neighbours 6 O at 2.14–2.57 Å
Bi ×1; neighbours 5 O at 2.04–2.34 Å
Bi ×1; neighbours 5 O at 2.07–2.90 Å
Bi ×1; neighbours 5 O at 2.07–2.86 Å
Bi ×1; neighbours 5 O at 2.05–2.63 Å
Bi ×1; neighbours 5 O at 2.06–2.65 Å
Bi ×1; neighbours 5 O at 2.06–2.82 Å
Bi ×1; neighbours 5 O at 2.06–2.76 Å
Bi ×1; neighbours 5 O at 2.05–2.72 Å
Bi ×1; neighbours 5 O at 2.06–2.59 Å
Bi ×1; neighbours 4 O at 2.06–2.47 Å
Bi ×1; neighbours 5 O at 2.08–2.74 Å
Bi ×1; neighbours 5 O at 2.05–2.57 Å
O ×1; neighbours 3 Bi at 2.20–2.48 Å, 1 Yb at 2.55 Å
O ×1; neighbours 3 Bi at 2.06–2.86 Å
O ×1; neighbours 1 Yb at 2.14 Å, 3 Bi at 2.20–2.59 Å
O ×1; neighbours 3 Bi at 2.07–2.82 Å
O ×1; neighbours 3 Bi at 2.06–2.53 Å
O ×1; neighbours 1 Yb at 2.16 Å, 3 Bi at 2.21–2.76 Å
O ×1; neighbours 1 Yb at 2.16 Å, 3 Bi at 2.23–2.90 Å
O ×1; neighbours 3 Bi at 2.05–2.50 Å
O ×1; neighbours 3 Bi at 2.16–2.28 Å
O ×1; neighbours 3 Bi at 2.06–2.72 Å
O ×1; neighbours 3 Bi at 2.04–2.58 Å
O ×1; neighbours 3 Bi at 2.05–2.63 Å
O ×1; neighbours 3 Bi at 2.06–2.65 Å
O ×1; neighbours 3 Bi at 2.20–2.44 Å, 1 Yb at 2.57 Å
O ×1; neighbours 3 Bi at 2.16–2.23 Å
O ×1; neighbours 3 Bi at 2.05–2.47 Å
O ×1; neighbours 1 Yb at 2.14 Å, 3 Bi at 2.21–2.74 Å
O ×1; neighbours 3 Bi at 2.08–2.56 Å
O ×1; neighbours 3 Bi at 2.07–2.47 Å
O ×1; neighbours 2 Bi at 2.06–2.15 Å
Volume 526.4 Å³ per formula unit, formation energy -1.313 eV/atom

---

### KTaW2O9
Space group P1 (No. 1), 39 atoms in the conventional cell
Cell: a = 3.917 Å, b = 12.700 Å, c = 12.816 Å, α = 119.57 °, β = 90.17 °, γ = 90.05 °
K ×1; neighbours 10 O at 2.80–3.53 Å
K ×1; neighbours 10 O at 2.82–3.53 Å
K ×1; neighbours 6 O at 2.84–3.10 Å
Ta ×1; neighbours 6 O at 1.83–2.10 Å
Ta ×1; neighbours 6 O at 1.84–2.08 Å
Ta ×1; neighbours 6 O at 1.85–2.10 Å
W ×1; neighbours 6 O at 1.76–2.17 Å
W ×1; neighbours 6 O at 1.76–2.17 Å
W ×1; neighbours 6 O at 1.75–2.17 Å
W ×1; neighbours 6 O at 1.75–2.17 Å
W ×1; neighbours 6 O at 1.75–2.17 Å
W ×1; neighbours 6 O at 1.75–2.17 Å
O ×1; neighbours 1 W at 1.89 Å, 1 Ta at 1.93 Å
O ×1; neighbours 1 W at 1.86 Å, 1 Ta at 2.03 Å, 2 K at 2.98 Å
O ×1; neighbours 1 W at 1.87 Å, 1 Ta at 2.03 Å, 2 K at 2.82 Å
O ×1; neighbours 1 W at 1.88 Å, 1 Ta at 1.94 Å
O ×1; neighbours 2 Ta at 1.85–2.09 Å, 1 K at 3.10 Å
O ×1; neighbours 2 W at 1.75–2.17 Å
O ×1; neighbours 2 W at 1.75–2.17 Å
O ×1; neighbours 2 W at 1.75–2.17 Å
O ×1; neighbours 2 W at 1.76–2.17 Å
O ×1; neighbours 2 W at 1.76–2.17 Å, 1 K at 3.26 Å
O ×1; neighbours 1 W at 1.79 Å, 1 Ta at 2.10 Å, 2 K at 3.14–3.16 Å
O ×1; neighbours 2 W at 1.80–2.10 Å, 2 K at 3.51–3.53 Å
O ×1; neighbours 2 W at 1.83–2.08 Å, 2 K at 3.20–3.23 Å
O ×1; neighbours 2 W at 1.81–2.07 Å, 2 K at 3.50–3.53 Å
O ×1; neighbours 2 Ta at 1.83–2.10 Å
O ×1; neighbours 2 Ta at 1.84–2.08 Å, 1 K at 2.98 Å
O ×1; neighbours 1 W at 1.85 Å, 1 Ta at 2.02 Å, 1 K at 2.84 Å
O ×1; neighbours 2 Ta at 1.92 Å, 1 K at 2.94 Å
O ×1; neighbours 1 W at 1.88 Å, 1 Ta at 1.95 Å, 1 K at 3.10 Å
O ×1; neighbours 1 W at 1.82 Å, 1 Ta at 2.04 Å, 1 K at 2.87 Å
O ×1; neighbours 1 Ta at 1.88 Å, 1 W at 1.95 Å, 1 K at 2.99 Å
O ×1; neighbours 2 W at 1.80–2.08 Å, 1 K at 2.97 Å
O ×1; neighbours 1 W at 1.85 Å, 1 Ta at 2.04 Å, 2 K at 2.80–2.85 Å
O ×1; neighbours 2 W at 1.90 Å
O ×1; neighbours 2 W at 1.83–2.02 Å
O ×1; neighbours 2 W at 1.87–2.01 Å, 2 K at 3.03–3.08 Å
O ×1; neighbours 2 W at 1.75–2.17 Å, 1 K at 3.15 Å
Volume 184.8 Å³ per formula unit, formation energy -2.497 eV/atom

---

### Na2MnCSO7
Space group P2_1/m (No. 11), 24 atoms in the conventional cell
Cell: a = 5.221 Å, b = 6.737 Å, c = 9.000 Å, β = 91.18 °
Na ×4; neighbours 6 O at 2.22–2.90 Å
Mn ×2; neighbours 6 O at 2.11–2.21 Å
C ×2; neighbours 3 O at 1.25–1.31 Å
S ×2; neighbours 4 O at 1.47–1.49 Å
O ×2; neighbours 1 C at 1.25 Å, 2 Na at 2.22 Å
O ×2; neighbours 1 C at 1.29 Å, 1 Mn at 2.21 Å, 2 Na at 2.29 Å
O ×2; neighbours 1 C at 1.31 Å, 1 Mn at 2.11 Å, 2 Na at 2.29 Å
O ×2; neighbours 1 S at 1.48 Å, 1 Mn at 2.20 Å, 2 Na at 2.59 Å
O ×2; neighbours 1 S at 1.49 Å, 1 Mn at 2.15 Å, 2 Na at 2.90 Å
O ×4; neighbours 1 S at 1.47 Å, 1 Mn at 2.20 Å, 1 Na at 2.51 Å
Volume 158.2 Å³ per formula unit, formation energy -1.941 eV/atom

---

### SeO4
Space group P2_12_12_1 (No. 19), 20 atoms in the conventional cell
Cell: a = 5.067 Å, b = 6.737 Å, c = 9.571 Å
Se ×4; neighbours 4 O at 1.65 Å
O ×4; neighbours 1 Se at 1.65 Å
O ×4; neighbours 1 Se at 1.65 Å
O ×4; neighbours 1 Se at 1.65 Å
O ×4; neighbours 1 Se at 1.65 Å
Volume 81.7 Å³ per formula unit, formation energy 0.203 eV/atom

---

### AgAlO3
Space group Amm2 (No. 38), 10 atoms in the conventional cell
Cell: a = 3.021 Å, b = 5.415 Å, c = 8.989 Å
Al ×2; neighbours 4 O at 1.71–1.81 Å
Ag ×2; neighbours 5 O at 1.99–2.55 Å
O ×4; neighbours 1 Al at 1.81 Å, 2 Ag at 1.99 Å
O ×2; neighbours 2 Al at 1.71 Å, 1 Ag at 2.55 Å
Volume 73.5 Å³ per formula unit, formation energy -1.531 eV/atom

---

### Na2AgMnF6
Space group P-1 (No. 2), 10 atoms in the conventional cell
Cell: a = 5.723 Å, b = 5.734 Å, c = 5.818 Å, α = 61.26 °, β = 61.21 °, γ = 60.13 °
Na ×2; neighbours 6 F at 2.21–2.56 Å
Mn ×1; neighbours 6 F at 1.86–2.07 Å
Ag ×1; neighbours 6 F at 2.29–2.56 Å
F ×2; neighbours 1 Mn at 1.86 Å, 2 Na at 2.23–2.56 Å, 1 Ag at 2.51 Å
F ×2; neighbours 1 Mn at 1.86 Å, 2 Na at 2.25–2.43 Å, 1 Ag at 2.56 Å
F ×2; neighbours 1 Mn at 2.07 Å, 2 Na at 2.21–2.39 Å, 1 Ag at 2.29 Å
Volume 137.6 Å³ per formula unit, formation energy -2.532 eV/atom

---

### Pd15Bi4P
Space group P1 (No. 1), 20 atoms in the conventional cell
Cell: a = 4.322 Å, b = 4.809 Å, c = 17.616 Å, α = 92.66 °, β = 93.73 °, γ = 116.57 °
Bi ×1; neighbours 12 Pd at 2.72–3.15 Å
Bi ×1; neighbours 12 Pd at 2.75–3.10 Å
Bi ×1; neighbours 12 Pd at 2.79–3.07 Å
Bi ×1; neighbours 12 Pd at 2.72–3.07 Å
P ×1; neighbours 8 Pd at 2.23–2.80 Å
Pd ×1; neighbours 1 P at 2.45 Å, 3 Bi at 2.72–3.07 Å, 9 Pd at 2.77–3.31 Å
Pd ×1; neighbours 4 Bi at 2.73–2.87 Å, 8 Pd at 2.76–3.02 Å
Pd ×1; neighbours 8 Pd at 2.80–3.03 Å, 4 Bi at 2.80–2.84 Å
Pd ×1; neighbours 2 P at 2.26–2.80 Å, 10 Pd at 2.69–3.31 Å, 1 Bi at 2.72 Å
Pd ×1; neighbours 4 Bi at 2.75–2.90 Å, 8 Pd at 2.75–3.26 Å
Pd ×1; neighbours 2 P at 2.23–2.39 Å, 1 Bi at 2.73 Å, 9 Pd at 2.76–3.21 Å
Pd ×1; neighbours 4 Bi at 2.73–2.88 Å, 8 Pd at 2.79–3.05 Å
Pd ×1; neighbours 4 Bi at 2.79–2.85 Å, 8 Pd at 2.80–3.03 Å
Pd ×1; neighbours 1 P at 2.45 Å, 10 Pd at 2.72–3.29 Å, 3 Bi at 2.84–3.15 Å
Pd ×1; neighbours 4 Bi at 2.73–2.86 Å, 8 Pd at 2.76–3.01 Å
Pd ×1; neighbours 1 P at 2.38 Å, 9 Pd at 2.71–3.43 Å, 2 Bi at 2.97 Å
Pd ×1; neighbours 8 Pd at 2.79–2.93 Å, 4 Bi at 2.87–3.07 Å
Pd ×1; neighbours 8 Pd at 2.76–2.89 Å, 4 Bi at 2.96–2.98 Å
Pd ×1; neighbours 1 P at 2.25 Å, 9 Pd at 2.69–3.43 Å, 2 Bi at 2.89–3.07 Å
Pd ×1; neighbours 8 Pd at 2.78–2.97 Å, 4 Bi at 2.85–3.10 Å
Volume 325.6 Å³ per formula unit, formation energy -0.291 eV/atom

---

### LiTl6C2O6F2
Space group P1 (No. 1), 17 atoms in the conventional cell
Cell: a = 5.813 Å, b = 7.343 Å, c = 7.613 Å, α = 70.22 °, β = 87.20 °, γ = 86.88 °
Li ×1; neighbours 2 F at 1.76 Å, 1 O at 1.87 Å
Tl ×1; neighbours 2 F at 2.73–2.77 Å, 5 O at 2.74–3.01 Å
Tl ×1; neighbours 3 O at 2.65–2.71 Å
Tl ×1; neighbours 3 O at 2.46–2.81 Å, 1 F at 2.68 Å
Tl ×1; neighbours 2 F at 2.46–2.69 Å, 3 O at 2.69–3.13 Å
Tl ×1; neighbours 4 O at 2.64–3.10 Å, 1 F at 2.79 Å
Tl ×1; neighbours 2 O at 2.61–2.71 Å, 1 F at 2.65 Å
C ×1; neighbours 3 O at 1.28–1.30 Å
C ×1; neighbours 3 O at 1.28 Å
O ×1; neighbours 1 C at 1.30 Å, 3 Tl at 2.61–2.69 Å
O ×1; neighbours 1 C at 1.28 Å, 3 Tl at 2.67–3.04 Å
O ×1; neighbours 1 C at 1.29 Å, 4 Tl at 2.64–3.08 Å
O ×1; neighbours 1 C at 1.28 Å, 4 Tl at 2.65–3.10 Å
O ×1; neighbours 1 C at 1.29 Å, 3 Tl at 2.46–3.13 Å
O ×1; neighbours 1 C at 1.29 Å, 1 Li at 1.87 Å, 3 Tl at 2.81–3.01 Å
F ×1; neighbours 1 Li at 1.77 Å, 4 Tl at 2.68–2.79 Å
F ×1; neighbours 1 Li at 1.76 Å, 3 Tl at 2.46–2.73 Å
Volume 305.2 Å³ per formula unit, formation energy -1.299 eV/atom